# Relaxed crystal structure (calculated, from a machine-learned potential, ±0.07 eV per atom)

### U2Co12P7
Space group P-6 (No. 174), 21 atoms in the conventional cell
Cell: a = 8.997 Å, c = 3.600 Å
U ×1 at 0.0000 0.0000 0.5000; neighbours 9 P at 2.86–3.73 Å, 12 Co at 2.95–3.19 Å, 2 U at 3.60 Å
U ×1 at 0.3333 0.6667 0.0000; neighbours 9 P at 2.85–3.73 Å, 12 Co at 2.90–3.41 Å, 2 U at 3.60 Å
Co ×3 at 0.1039 0.3950 0.5000; neighbours 4 P at 2.24–2.31 Å, 5 Co at 2.52–2.75 Å, 3 U at 2.90–3.19 Å
Co ×3 at 0.0491 0.7686 0.0000; neighbours 4 P at 2.25–2.31 Å, 5 Co at 2.57–2.61 Å, 3 U at 2.95–3.12 Å
Co ×3 at 0.8204 0.6071 0.5000; neighbours 4 P at 2.14–2.27 Å, 7 Co at 2.52–2.69 Å, 1 U at 3.06 Å
Co ×3 at 0.8955 0.4346 0.0000; neighbours 5 P at 2.24–2.54 Å, 9 Co at 2.61–3.10 Å, 1 U at 3.41 Å
P ×3 at 0.7772 0.7345 0.0000; neighbours 7 Co at 2.24–2.31 Å, 3 U at 2.86–3.73 Å
P ×1 at 0.6667 0.3333 0.5000; neighbours 9 Co at 2.14–2.54 Å
P ×3 at 0.0702 0.6249 0.5000; neighbours 7 Co at 2.17–2.44 Å, 3 U at 2.85–3.73 Å
Volume 252.4 Å³ per formula unit, formation energy −15.67 eV per formula unit

---

# Relaxed crystal structures (±0.05 eV/atom)

WCoP2
Space group P6_3/mmc (No. 194), 8 atoms in the conventional cell
Cell: a = 3.270 Å, c = 11.331 Å
Co ×2 at 0.0000 0.0000 0.2500; neighbours 6 P at 2.26 Å, 2 W at 2.83 Å, 6 Co at 3.27 Å
P ×4 at 0.3333 0.6667 0.1398; neighbours 3 Co at 2.26 Å, 3 W at 2.46 Å, 1 P at 2.50 Å
W ×2 at 0.0000 0.0000 0.0000; neighbours 6 P at 2.46 Å, 2 Co at 2.83 Å, 6 W at 3.27 Å
Volume 52.5 Å³ per formula unit, formation energy −0.339 eV/atom

WCoP
Space group Pnma (No. 62), 12 atoms in the conventional cell
Cell: a = 5.770 Å, b = 3.731 Å, c = 6.712 Å
Co ×4 at 0.8594 0.7500 0.5686; neighbours 4 P at 2.18–2.32 Å, 2 Co at 2.64 Å, 6 W at 2.74–2.76 Å
P ×4 at 0.2329 0.7500 0.6218; neighbours 4 Co at 2.18–2.32 Å, 5 W at 2.37–2.61 Å
W ×4 at 0.9674 0.7500 0.1682; neighbours 5 P at 2.37–2.61 Å, 6 Co at 2.74–2.76 Å, 6 W at 2.95–3.73 Å
Volume 36.1 Å³ per formula unit, formation energy −0.436 eV/atom

YCo5P3
Space group Pnma (No. 62), 36 atoms in the conventional cell
Cell: a = 11.728 Å, b = 3.636 Å, c = 10.271 Å
Y ×4 at 0.7039 0.7500 0.4162; neighbours 7 P at 2.78–3.68 Å, 12 Co at 2.89–3.62 Å, 2 Y at 3.64 Å
Co ×4 at 0.9898 0.7500 0.2846; neighbours 5 P at 2.22–2.57 Å, 8 Co at 2.64–2.77 Å, 2 Y at 3.25–3.62 Å
Co ×4 at 0.4879 0.7500 0.5931; neighbours 4 P at 2.28–2.31 Å, 5 Co at 2.57–2.69 Å, 3 Y at 2.89–3.12 Å
Co ×4 at 0.1768 0.7500 0.7796; neighbours 4 P at 2.17–2.33 Å, 5 Co at 2.57–2.75 Å, 3 Y at 3.05–3.14 Å
Co ×4 at 0.6976 0.7500 0.1166; neighbours 4 P at 2.27–2.30 Å, 5 Co at 2.52–2.64 Å, 3 Y at 2.98–3.08 Å
Co ×4 at 0.9322 0.7500 0.5326; neighbours 4 P at 2.15–2.23 Å, 7 Co at 2.51–2.77 Å, 1 Y at 2.93 Å
P ×4 at 0.1122 0.7500 0.5821; neighbours 7 Co at 2.17–2.57 Å, 2 Y at 2.82 Å
P ×4 at 0.8703 0.7500 0.7297; neighbours 7 Co at 2.15–2.45 Å, 2 Y at 2.78 Å
P ×4 at 0.3903 0.7500 0.3995; neighbours 7 Co at 2.22–2.33 Å, 3 Y at 2.85–3.68 Å
Volume 109.5 Å³ per formula unit, formation energy −0.872 eV/atom

YCo3P2
Space group Pmmn (No. 59), 36 atoms in the conventional cell, origin choice 2
Cell: a = 3.685 Å, b = 10.508 Å, c = 12.174 Å
Y ×2 at 0.7500 0.2500 0.0228; neighbours 8 P at 2.83–3.70 Å, 10 Co at 2.87–3.18 Å, 4 Y at 3.68–3.82 Å
Y ×4 at 0.2500 0.5680 0.7055; neighbours 6 P at 2.80–2.86 Å, 10 Co at 2.88–3.39 Å, 4 Y at 3.68–3.82 Å
Co ×2 at 0.2500 0.2500 0.6597; neighbours 5 P at 2.27–2.53 Å, 8 Co at 2.66–2.80 Å, 2 Y at 3.39 Å
Co ×2 at 0.2500 0.2500 0.2037; neighbours 3 P at 2.17–2.23 Å, 6 Y at 2.87 Å
Co ×2 at 0.7500 0.2500 0.4869; neighbours 4 P at 2.18–2.24 Å, 6 Co at 2.54–2.80 Å, 2 Y at 3.02 Å
Co ×4 at 0.2500 0.0835 0.4951; neighbours 4 P at 2.23–2.30 Å, 5 Co at 2.54–2.66 Å, 3 Y at 3.02–3.06 Å
Co ×4 at 0.2500 0.0476 0.9307; neighbours 4 P at 2.25–2.36 Å, 4 Co at 2.65–2.69 Å, 4 Y at 3.00–3.18 Å
Co ×4 at 0.2500 0.6290 0.2097; neighbours 4 P at 2.25–2.34 Å, 5 Co at 2.54–2.75 Å, 3 Y at 2.96–3.10 Å
P ×2 at 0.2500 0.2500 0.3822; neighbours 5 Co at 2.17–2.24 Å, 4 Y at 2.86 Å
P ×2 at 0.2500 0.2500 0.8460; neighbours 7 Co at 2.27–2.36 Å, 2 Y at 2.83 Å
P ×4 at 0.2500 0.0630 0.1167; neighbours 5 Co at 2.23–2.31 Å, 5 Y at 2.84–3.70 Å
P ×4 at 0.2500 0.5966 0.3927; neighbours 7 Co at 2.18–2.53 Å, 2 Y at 2.80 Å
Volume 78.6 Å³ per formula unit, formation energy −0.983 eV/atom

YbCo3P2
Space group Pmmn (No. 59), 36 atoms in the conventional cell, origin choice 2
Cell: a = 3.648 Å, b = 10.477 Å, c = 12.092 Å
Yb ×2 at 0.7500 0.2500 0.5248; neighbours 6 P at 2.81–2.90 Å, 10 Co at 2.82–3.17 Å, 4 Yb at 3.65–3.77 Å
Yb ×4 at 0.2500 0.5698 0.2057; neighbours 6 P at 2.77–2.83 Å, 10 Co at 2.85–3.39 Å, 4 Yb at 3.65–3.78 Å
Co ×2 at 0.2500 0.2500 0.1607; neighbours 5 P at 2.26–2.52 Å, 8 Co at 2.65–2.77 Å, 2 Yb at 3.39 Å
Co ×2 at 0.2500 0.2500 0.7031; neighbours 3 P at 2.17–2.22 Å, 6 Yb at 2.82–2.85 Å
Co ×2 at 0.7500 0.2500 0.9882; neighbours 4 P at 2.18–2.23 Å, 6 Co at 2.53–2.77 Å, 2 Yb at 3.01 Å
Co ×4 at 0.2500 0.0832 0.9955; neighbours 4 P at 2.22–2.28 Å, 5 Co at 2.53–2.65 Å, 3 Yb at 3.01–3.04 Å
Co ×4 at 0.2500 0.0478 0.4312; neighbours 4 P at 2.24–2.35 Å, 4 Co at 2.63–2.66 Å, 4 Yb at 2.99–3.17 Å
Co ×4 at 0.2500 0.6286 0.7085; neighbours 4 P at 2.24–2.33 Å, 5 Co at 2.54–2.73 Å, 3 Yb at 2.95–3.09 Å
P ×2 at 0.2500 0.2500 0.8823; neighbours 5 Co at 2.17–2.23 Å, 4 Yb at 2.83 Å
P ×2 at 0.2500 0.2500 0.3478; neighbours 7 Co at 2.26–2.35 Å, 2 Yb at 2.81 Å
P ×4 at 0.2500 0.0630 0.6173; neighbours 5 Co at 2.22–2.29 Å, 4 Yb at 2.81–2.90 Å
P ×4 at 0.2500 0.5954 0.8913; neighbours 7 Co at 2.18–2.52 Å, 2 Yb at 2.77 Å
Volume 77.0 Å³ per formula unit, formation energy −0.867 eV/atom

Yb5Co19P12
Space group P-62m (No. 189), 36 atoms in the conventional cell
Cell: a = 11.935 Å, c = 3.629 Å
Yb ×2 at 0.6667 0.3333 0.5000; neighbours 6 P at 2.78 Å, 12 Co at 2.97–3.50 Å, 2 Yb at 3.63 Å
Yb ×3 at 0.1848 0.1848 0.0000; neighbours 8 P at 2.81–3.67 Å, 10 Co at 2.86–3.09 Å, 4 Yb at 3.63–3.82 Å
Co ×6 at 0.8222 0.1995 0.5000; neighbours 4 P at 2.25–2.31 Å, 5 Co at 2.58–2.65 Å, 3 Yb at 2.96–2.99 Å
Co ×3 at 0.5511 0.5511 0.5000; neighbours 5 P at 2.23–2.57 Å, 8 Co at 2.65–2.73 Å, 2 Yb at 3.50 Å
Co ×6 at 0.6431 0.1253 0.0000; neighbours 4 P at 2.20–2.32 Å, 5 Co at 2.59–2.73 Å, 3 Yb at 2.97–3.09 Å
Co ×3 at 0.7143 0.7143 0.0000; neighbours 4 P at 2.19–2.21 Å, 6 Co at 2.58–2.66 Å, 2 Yb at 2.99 Å
Co ×1 at 0.0000 0.0000 0.5000; neighbours 3 P at 2.15 Å, 6 Yb at 2.86 Å
P ×3 at 0.3645 0.3645 0.5000; neighbours 7 Co at 2.23–2.32 Å, 2 Yb at 2.81 Å
P ×6 at 0.8339 0.3160 0.0000; neighbours 7 Co at 2.19–2.57 Å, 3 Yb at 2.78–3.67 Å
P ×3 at 0.8200 0.8200 0.5000; neighbours 5 Co at 2.15–2.25 Å, 4 Yb at 2.83 Å
Volume 447.6 Å³ per formula unit, formation energy −0.830 eV/atom